Crystal structures (calculated, from a machine-learned potential, ±0.05 eV/atom)

### CeTl3
Space group Pm-3m (No. 221), 4 atoms in the conventional cell
Cell: a = 4.722 Å
Ce ×1; neighbours 12 Tl at 3.34 Å, 6 Ce at 4.72 Å
Tl ×3; neighbours 4 Ce at 3.34 Å, 8 Tl at 3.34 Å
Volume 105.3 Å³ per formula unit, formation energy −0.490 eV/atom
Same arrangement of atoms: NdIr3, Be3Mn, ZrRu3, UMn3

---

### Ce3Tl
Space group Pm-3m (No. 221), 4 atoms in the conventional cell
Cell: a = 4.915 Å
Ce ×3; neighbours 14 Ce at 3.48–4.92 Å, 4 Tl at 3.48 Å
Tl ×1; neighbours 12 Ce at 3.48 Å
Volume 118.8 Å³ per formula unit, formation energy −0.318 eV/atom
Same arrangement of atoms: Pa3Zn, Pa3Al, Zr3Al, Sm3In

---

### CeTl
Space group P4/mmm (No. 123), 2 atoms in the conventional cell
Cell: a = 3.584 Å, c = 4.471 Å
Ce ×1; neighbours 8 Tl at 3.38 Å, 10 Ce at 3.58–5.07 Å
Tl ×1; neighbours 8 Ce at 3.38 Å, 4 Tl at 3.58 Å
Volume 57.4 Å³ per formula unit, formation energy −0.571 eV/atom
Same arrangement of atoms: HfIr

---

### CeYTl2
Space group Fm-3m (No. 225), 16 atoms in the conventional cell
Cell: a = 7.619 Å
Ce ×4; neighbours 8 Tl at 3.30 Å, 6 Y at 3.81 Å
Y ×4; neighbours 8 Tl at 3.30 Å, 6 Ce at 3.81 Å
Tl ×8; neighbours 4 Y at 3.30 Å, 4 Ce at 3.30 Å
Volume 110.6 Å³ per formula unit, formation energy −0.543 eV/atom
Same arrangement of atoms: NaTmTl2, Li2InSb, CaAu2Pb, LiCaHg2

---

### CeTm3
Space group I4/mmm (No. 139), 8 atoms in the conventional cell
Cell: a = 4.975 Å, c = 9.869 Å
Ce ×2; neighbours 12 Tm at 3.50 Å, 4 Ce at 4.97 Å
Tm ×4; neighbours 8 Tm at 3.50 Å, 4 Ce at 3.50 Å
Tm ×2; neighbours 8 Tm at 3.50 Å, 4 Ce at 3.52 Å
Volume 122.1 Å³ per formula unit, formation energy 0.046 eV/atom

---

### Ce3Y
Space group P-6m2 (No. 187), 4 atoms in the conventional cell
Cell: a = 3.570 Å, c = 11.639 Å
Ce ×1; neighbours 18 Ce at 3.57–5.05 Å
Ce ×2; neighbours 3 Y at 3.56 Å, 12 Ce at 3.57–5.05 Å
Y ×1; neighbours 6 Ce at 3.56 Å, 6 Y at 3.57 Å
Volume 128.5 Å³ per formula unit, formation energy −0.004 eV/atom

---

### CeY3
Space group I4/mmm (No. 139), 8 atoms in the conventional cell
Cell: a = 5.089 Å, c = 10.108 Å
Ce ×2; neighbours 12 Y at 3.59 Å, 4 Ce at 5.09 Å
Y ×4; neighbours 4 Ce at 3.59 Å, 8 Y at 3.59 Å
Y ×2; neighbours 8 Y at 3.59 Å, 4 Ce at 3.60 Å
Volume 130.9 Å³ per formula unit, formation energy 0.043 eV/atom
Same arrangement of atoms: CeTm3, CePm3

---

### CeYZn2
Space group Fm-3m (No. 225), 16 atoms in the conventional cell
Cell: a = 7.234 Å
Ce ×4; neighbours 8 Zn at 3.13 Å, 6 Y at 3.62 Å
Y ×4; neighbours 8 Zn at 3.13 Å, 6 Ce at 3.62 Å
Zn ×8; neighbours 4 Y at 3.13 Å, 4 Ce at 3.13 Å
Volume 94.6 Å³ per formula unit, formation energy −0.321 eV/atom
Same arrangement of atoms: SrCaTl2, YbYPt2, HoScZn2, NdSmIn2